# LiMg6C polymorphs (computed, machine-learned potential, ±7 meV/atom)

a) Amm2, 150.0 Å³ per formula unit, relative energy 0 meV/atom; a = 3.441 Å, b = 8.559 Å, c = 10.188 Å
   Li (0.000, 0.500, 0.351): 2 C at 2.14 Å, 8 Mg at 2.58–3.11 Å
   Mg (0.000, 0.340, 0.126): 2 C at 2.43 Å, 1 Li at 2.68 Å, 10 Mg at 2.75–3.44 Å
   Mg (0.000, 0.500, 0.843): 10 Mg at 2.93–3.44 Å
   Mg (0.500, 0.224, 0.861): 1 C at 2.36 Å, 2 Li at 2.58 Å, 10 Mg at 2.93–3.52 Å
   Mg (0.500, 0.500, 0.605): 12 Mg at 2.97–3.52 Å, 2 Li at 3.11 Å
   C (0.500, 0.500, 0.226): 2 Li at 2.14 Å, 6 Mg at 2.36–2.43 Å
b) Amm2, 153.8 Å³ per formula unit, relative energy 45 meV/atom; a = 3.549 Å, b = 8.743 Å, c = 9.915 Å
   Li (0.500, 0.500, 0.392): 8 Mg at 2.79–3.31 Å
   Mg (0.500, 0.755, 0.145): 1 C at 2.41 Å, 8 Mg at 2.79–3.26 Å, 2 Li at 3.30 Å
   Mg (0.000, 0.664, 0.882): 2 C at 2.59 Å, 7 Mg at 2.87–3.26 Å
   Mg (0.000, 0.500, 0.175): 2 Li at 2.79 Å, 6 Mg at 2.86–3.24 Å
   Mg (0.000, 0.500, 0.621): 2 C at 2.24 Å, 6 Mg at 2.79–2.96 Å, 2 Li at 2.88 Å
   C (0.500, 0.500, 0.758): 8 Mg at 2.24–2.59 Å

# LiMg14C polymorphs

1) P1, 354.1 Å³ per formula unit, relative energy 0 meV/atom
   Li: 12 Mg at 3.07–3.30 Å
   Mg: 10 to 11 Mg at 3.06–3.28 Å, 0 to 2 Li at 3.07–3.30 Å, 0 to 1 C at 2.17–2.21 Å
   C: 6 Mg at 2.17–2.21 Å
2) P1, 336.4 Å³ per formula unit, relative energy 45 meV/atom
   Li: 11 Mg at 2.91–3.32 Å
   Mg: 8 to 11 Mg at 2.80–3.51 Å, 0 to 1 C at 2.34–2.49 Å, 0 to 2 Li at 2.91–3.32 Å
   C: 7 Mg at 2.34–2.49 Å

# LiMg6CO8 polymorphs (±2 kcal/mol)

1) Cm, 145.8 Å³ per formula unit, energy above the lowest 14.1 kcal/mol; a = 5.855 Å, b = 5.829 Å, c = 8.548 Å, β = 91.1 °
   Li: 5 O at 1.90–2.09 Å
   Mg: 6 O at 1.95–2.42 Å
   C: 3 O at 1.37–1.42 Å
   O: 0 to 1 C at 1.37–1.42 Å, 4 to 6 Mg at 1.95–2.42 Å, 0 to 2 Li at 1.90–2.09 Å
2) Cm, 145.7 Å³ per formula unit, energy above the lowest 0.0 kcal/mol; a = 5.857 Å, b = 5.853 Å, c = 8.504 Å, β = 91.7 °
   Li: 6 O at 2.10–2.15 Å
   Mg: 6 O at 1.93–2.53 Å
   C: 3 O at 1.35–1.48 Å
   O: 2 to 6 Mg at 1.93–2.53 Å, 0 to 2 Li at 2.10–2.15 Å, 0 to 1 C at 1.35–1.48 Å

# Isostructural Mg6RCO8, R = Mn, Fe, Ni and Cu, Amm2 (No. 38) (±0.03 eV per atom)

| compound | a (Å) | b (Å) | c (Å) | volume per formula unit (Å³) | R–O distance (Å) | formation energy (eV per formula unit) |
| --- | --- | --- | --- | --- | --- | --- |
| Mg6MnCO8 | 9.065 | 5.892 | 5.803 | 155.0 | 2.08 | -40.37 |
| Mg6FeCO8 | 9.011 | 5.861 | 5.773 | 152.5 | 2.04 | -39.02 |
| Mg6NiCO8 | 8.799 | 5.809 | 5.834 | 149.1 | 2.11 | -38.50 |
| Mg6CuCO8 | 8.684 | 5.862 | 5.844 | 148.8 | 2.03 | -37.55 |

# MgC2O6 polymorphs (±7 meV/atom)

A) C2/c, 104.3 Å³ per formula unit, relative energy 558 meV/atom; a = 10.598 Å, b = 5.323 Å, c = 8.885 Å, β = 123.7 °
   Mg: 6 O at 2.03–2.23 Å
   C: 2 O at 1.25 Å, 1 C at 1.55 Å
   O: 0 to 1 C at 1.25 Å, 1 Mg at 2.03–2.23 Å
B) P2_1/c, 123.1 Å³ per formula unit, relative energy 0 meV/atom; a = 7.715 Å, b = 7.984 Å, c = 8.019 Å, β = 94.7 °
   Mg: 6 O at 2.01–2.13 Å
   C: 3 O at 1.22–1.30 Å
   O: 1 C at 1.22–1.30 Å, 1 Mg at 2.01–2.13 Å

# Isostructural Mg6TCO8, T = V, Mn, Co, Ni, Cu and Zn, Amm2 (No. 38) (±3 kJ/mol per atom)

| compound | a (Å) | b (Å) | c (Å) | volume per formula unit (Å³) | T–O distance (Å) | formation energy (kJ/mol) |
| --- | --- | --- | --- | --- | --- | --- |
| Mg6VCO8 | 8.939 | 5.870 | 5.831 | 153.0 | 2.07 | -3859 |
| Mg6MnCO8 | 8.934 | 5.895 | 5.861 | 154.3 | 2.08 | -3829 |
| Mg6CoCO8 | 8.870 | 5.868 | 5.827 | 151.6 | 2.04 | -3719 |
| Mg6NiCO8 | 8.849 | 5.847 | 5.802 | 150.1 | 2.01 | -3742 |
| Mg6CuCO8 | 8.736 | 5.891 | 5.856 | 150.7 | 1.96 | -3621 |
| Mg6ZnCO8 | 8.867 | 5.870 | 5.830 | 151.7 | 2.04 | -3814 |